Crystal structures of MnFeAs (calculated, ±7 meV/atom)

a) P-62m, 39.6 Å³ per formula unit, relative energy 0 meV/atom; a = 6.328 Å, c = 3.423 Å
   Mn (0.596, 0.000, 0.000): 5 As at 2.56–2.58 Å, 6 Fe at 2.74–2.82 Å, 6 Mn at 3.33–3.42 Å
   Fe (0.258, 0.000, 0.500): 4 As at 2.36–2.38 Å, 6 Mn at 2.74–2.82 Å, 4 Fe at 2.82–3.42 Å
   As (0.333, 0.667, 0.500): 3 Fe at 2.38 Å, 6 Mn at 2.58 Å
   As (0.000, 0.000, 0.000): 6 Fe at 2.36 Å, 3 Mn at 2.56 Å

b) P4/nmm, 42.7 Å³ per formula unit, relative energy 36 meV/atom; a = 3.693 Å, c = 6.265 Å; origin choice 2
   Mn (0.250, 0.250, 0.336): 5 As at 2.52–2.65 Å, 4 Fe at 2.80 Å, 8 Mn at 3.32–3.69 Å
   Fe (0.250, 0.750, 0.000): 4 As at 2.47 Å, 4 Fe at 2.61 Å, 4 Mn at 2.80 Å
   As (0.250, 0.250, 0.738): 4 Fe at 2.47 Å, 5 Mn at 2.52–2.65 Å

Relaxed crystal structures (±0.05 eV/atom)

Fe3NiAs4
Space group Pm (No. 6), 8 atoms in the conventional cell
Cell: a = 5.272 Å, b = 3.449 Å, c = 5.900 Å, β = 90.20 °
Fe ×1 at 0.0001 0.5000 0.8004
Fe ×1 at 0.4973 0.0000 0.2947
Fe ×1 at 0.9972 0.0000 0.2001
Ni ×1 at 0.5025 0.5000 0.7003
As ×1 at 0.7055 0.5000 0.0897
As ×1 at 0.1940 0.5000 0.4152
As ×1 at 0.2956 0.0000 0.9193
As ×1 at 0.8076 0.0000 0.5803
Volume 107.3 Å³ per formula unit, formation energy -0.268 eV/atom

FeAsO6
Space group P-3c1 (No. 165), 48 atoms in the conventional cell
Cell: a = 8.390 Å, c = 9.477 Å
Fe ×4 at 0.6667 0.3333 0.2008
Fe ×2 at 0.0000 0.0000 0.5000
As ×6 at 0.2639 0.0000 0.2500
O ×12 at 0.3896 0.5487 0.4237
O ×12 at 0.2786 0.8217 0.1858
O ×12 at 0.1080 0.9019 0.3850
Volume 96.3 Å³ per formula unit, formation energy -0.656 eV/atom

Fe4As3O16
Space group R3m (No. 160), 69 atoms in the conventional cell
Cell: a = 11.040 Å, c = 12.890 Å
Fe ×3 at 0.0000 0.0000 0.1564
Fe ×9 at 0.2467 0.7533 0.6211
As ×9 at 0.3356 0.1678 0.1697
O ×9 at 0.9115 0.0885 0.2221
O ×9 at 0.1703 0.8297 0.7047
O ×18 at 0.0923 0.6723 0.5351
O ×3 at 0.0000 0.0000 0.8811
O ×9 at 0.7426 0.2574 0.3664
Volume 453.5 Å³ per formula unit, formation energy -1.179 eV/atom

Fe3As2O16
Space group P-1 (No. 2), 21 atoms in the conventional cell
Cell: a = 4.784 Å, b = 6.784 Å, c = 8.515 Å, α = 84.19 °, β = 76.81 °, γ = 83.94 °
Fe ×1 at 0.0000 0.0000 0.0000
Fe ×2 at 0.4359 0.6748 0.5950
As ×2 at 0.9230 0.3388 0.6772
O ×2 at 0.8907 0.1986 0.8506
O ×2 at 0.2752 0.3984 0.6143
O ×2 at 0.8414 0.2201 0.5328
O ×2 at 0.7193 0.5530 0.7124
O ×2 at 0.6746 0.8079 0.9788
O ×2 at 0.7668 0.1684 0.2002
O ×2 at 0.5846 0.0619 0.3104
O ×2 at 0.7028 0.6334 0.0223
Volume 266.7 Å³ per formula unit, formation energy -0.875 eV/atom

Fe4As5O13
Space group P-1 (No. 2), 44 atoms in the conventional cell
Cell: a = 8.899 Å, b = 9.052 Å, c = 9.102 Å, α = 94.27 °, β = 116.21 °, γ = 112.23 °
Fe ×1 at 0.0000 0.5000 0.0000
Fe ×1 at 0.0000 0.5000 0.5000
Fe ×2 at 0.7330 0.3004 0.6183
Fe ×2 at 0.3496 0.8831 0.8034
Fe ×2 at 0.4697 0.7214 0.1074
As ×2 at 0.8980 0.7071 0.6989
As ×2 at 0.1623 0.3362 0.8327
As ×2 at 0.2143 0.9333 0.0991
As ×2 at 0.5285 0.4052 0.2604
As ×2 at 0.7054 0.9499 0.4619
O ×2 at 0.0932 0.7061 0.6864
O ×2 at 0.6255 0.0892 0.9596
O ×2 at 0.0057 0.6512 0.3557
O ×2 at 0.4903 0.7634 0.3652
O ×2 at 0.2646 0.5650 0.5523
O ×2 at 0.8589 0.2601 0.8524
O ×2 at 0.2843 0.0634 0.7299
O ×2 at 0.1417 0.4672 0.2216
O ×2 at 0.7798 0.4784 0.0289
O ×2 at 0.6214 0.1033 0.4177
O ×2 at 0.3685 0.4156 0.8019
O ×2 at 0.9807 0.1280 0.1085
O ×2 at 0.5214 0.2559 0.1203
Volume 291.3 Å³ per formula unit, formation energy -1.524 eV/atom

Fe2As3O12
Space group Pc (No. 7), 68 atoms in the conventional cell
Cell: a = 8.164 Å, b = 8.659 Å, c = 13.906 Å, β = 124.38 °
Fe ×2 at 0.6303 0.7786 0.8817
Fe ×2 at 0.3747 0.2725 0.6245
Fe ×2 at 0.1330 0.7176 0.3813
Fe ×2 at 0.8673 0.2214 0.1175
As ×2 at 0.4594 0.9999 0.4894
As ×2 at 0.7590 0.1236 0.8616
As ×2 at 0.0161 0.8809 0.1393
As ×2 at 0.2562 0.6281 0.6532
As ×2 at 0.9720 0.3698 0.3571
As ×2 at 0.5542 0.4996 0.0105
O ×2 at 0.3689 0.6316 0.4328
O ×2 at 0.8193 0.6306 0.9047
O ×2 at 0.5595 0.4318 0.6225
O ×2 at 0.1131 0.3085 0.1990
O ×2 at 0.5175 0.1127 0.5993
O ×2 at 0.7492 0.9254 0.8474
O ×2 at 0.9065 0.1426 0.0091
O ×2 at 0.1253 0.7510 0.2505
O ×2 at 0.9850 0.0393 0.1997
O ×2 at 0.2405 0.9133 0.4426
O ×2 at 0.5469 0.2169 0.7944
O ×2 at 0.4619 0.7434 0.7206
O ×2 at 0.7793 0.8157 0.0400
O ×2 at 0.1981 0.3048 0.4515
O ×2 at 0.7670 0.4134 0.0427
O ×2 at 0.9771 0.5442 0.3034
O ×2 at 0.1321 0.6535 0.5071
O ×2 at 0.8309 0.2674 0.2308
O ×2 at 0.2834 0.4407 0.6762
O ×2 at 0.4959 0.6258 0.9007
O ×2 at 0.4456 0.9233 0.8708
O ×2 at 0.1639 0.1185 0.5943
O ×2 at 0.8931 0.8215 0.3096
O ×2 at 0.6178 0.1514 0.0343
Volume 202.8 Å³ per formula unit, formation energy -1.161 eV/atom

Fe3As2O16
Space group P1 (No. 1), 21 atoms in the conventional cell
Cell: a = 4.689 Å, b = 7.784 Å, c = 8.380 Å, α = 91.35 °, β = 106.19 °, γ = 106.99 °
Fe ×1 at 0.8653 0.4544 0.4949
Fe ×1 at 0.9761 0.1086 0.8956
Fe ×1 at 0.9379 0.7958 0.1013
As ×1 at 0.5929 0.1101 0.1805
As ×1 at 0.3216 0.7921 0.8171
O ×1 at 0.4703 0.3972 0.5633
O ×1 at 0.0644 0.9739 0.4633
O ×1 at 0.8993 0.6167 0.2795
O ×1 at 0.9818 0.2910 0.7216
O ×1 at 0.8761 0.9449 0.5402
O ×1 at 0.4436 0.5000 0.4419
O ×1 at 0.9221 0.3567 0.8517
O ×1 at 0.9812 0.5485 0.1591
O ×1 at 0.7960 0.2502 0.3546
O ×1 at 0.1297 0.6539 0.6415
O ×1 at 0.4060 0.2120 0.0312
O ×1 at 0.5076 0.6900 0.9664
O ×1 at 0.3660 0.9217 0.2284
O ×1 at 0.5487 0.9808 0.7701
O ×1 at 0.8592 0.0459 0.1086
O ×1 at 0.0543 0.8556 0.8891
Volume 279.1 Å³ per formula unit, formation energy -0.884 eV/atom

FeAsO3
Space group R3m (No. 160), 15 atoms in the conventional cell
Cell: a = 5.501 Å, c = 7.283 Å
Fe ×3 at 0.3333 0.6667 0.2592
As ×3 at 0.3333 0.6667 0.6304
O ×9 at 0.5152 0.0304 0.1479
Volume 63.6 Å³ per formula unit, formation energy -1.486 eV/atom

Relaxed crystal structures (±1.2 kcal/mol per atom)

### K30Ga9As19
Space group R-3 (No. 148), 348 atoms in the conventional cell
Cell: a = 28.794 Å, c = 15.430 Å
K ×18 at 0.4982 0.3879 0.7502; neighbours 5 As at 3.47–3.53 Å, 2 Ga at 3.51–3.54 Å, 8 K at 3.87–4.17 Å
K ×18 at 0.4976 0.3882 0.0837; neighbours 5 As at 3.44–3.53 Å, 2 Ga at 3.52 Å, 8 K at 3.87–4.19 Å
K ×18 at 0.4975 0.3869 0.4161; neighbours 5 As at 3.45–3.52 Å, 2 Ga at 3.50–3.55 Å, 8 K at 3.88–4.17 Å
K ×18 at 0.3342 0.3342 0.7500; neighbours 6 Ga at 3.49–3.53 Å, 6 As at 3.56–3.59 Å, 6 K at 4.11–4.19 Å
K ×18 at 0.3910 0.6007 0.7421; neighbours 4 As at 3.30–3.49 Å, 9 K at 3.86–5.02 Å
K ×18 at 0.3905 0.6002 0.0913; neighbours 4 As at 3.30–3.48 Å, 9 K at 3.86–5.02 Å
K ×18 at 0.3889 0.5992 0.4166; neighbours 3 As at 3.40–3.45 Å, 10 K at 3.99–5.02 Å
K ×18 at 0.4419 0.4948 0.4162; neighbours 5 As at 3.37–3.49 Å, 2 Ga at 3.48–3.51 Å, 8 K at 3.89–4.16 Å
K ×18 at 0.4412 0.4956 0.0842; neighbours 5 As at 3.39–3.53 Å, 2 Ga at 3.50–3.52 Å, 8 K at 3.87–4.18 Å
K ×18 at 0.4420 0.4962 0.7496; neighbours 5 As at 3.40–3.54 Å, 2 Ga at 3.51 Å, 8 K at 3.87–4.17 Å
Ga ×18 at 0.3145 0.9098 0.7512; neighbours 3 As at 2.35–2.44 Å, 6 K at 3.48–3.55 Å
Ga ×18 at 0.3165 0.9110 0.0822; neighbours 3 As at 2.36–2.44 Å, 6 K at 3.49–3.54 Å
Ga ×18 at 0.3154 0.9079 0.4165; neighbours 3 As at 2.37–2.44 Å, 6 K at 3.50–3.53 Å
As ×18 at 0.2968 0.8207 0.7523; neighbours 1 Ga at 2.35 Å, 8 K at 3.38–3.51 Å
As ×18 at 0.2984 0.8217 0.0811; neighbours 1 Ga at 2.36 Å, 8 K at 3.38–3.51 Å
As ×18 at 0.2978 0.8183 0.4166; neighbours 1 Ga at 2.37 Å, 8 K at 3.44–3.54 Å
As ×18 at 0.2386 0.9252 0.7497; neighbours 2 Ga at 2.43 Å, 7 K at 3.37–3.59 Å
As ×18 at 0.2405 0.9259 0.0836; neighbours 2 Ga at 2.43 Å, 7 K at 3.40–3.56 Å
As ×18 at 0.2397 0.9236 0.4167; neighbours 2 Ga at 2.44 Å, 7 K at 3.39–3.59 Å
As ×3 at 0.0000 0.0000 0.0000; neighbours 6 K at 3.30 Å
As ×3 at 0.6667 0.3333 0.8333; neighbours 6 K at 3.30 Å
Volume 1846.5 Å³ per formula unit, formation energy -767 kcal/mol

### K3Ga3As4
Space group Pnna (No. 52), 40 atoms in the conventional cell
Cell: a = 6.607 Å, b = 14.843 Å, c = 10.627 Å
K ×8 at 0.0609 0.9068 0.8799; neighbours 3 Ga at 3.18–3.89 Å, 6 As at 3.26–3.58 Å, 6 K at 3.73–4.95 Å
K ×4 at 0.7500 0.0000 0.5797; neighbours 6 As at 3.24–3.48 Å, 4 K at 3.71–4.04 Å, 4 Ga at 3.93–3.96 Å
Ga ×8 at 0.4025 0.7835 0.6109; neighbours 4 As at 2.45–2.57 Å, 4 K at 3.62–3.96 Å
Ga ×4 at 0.3088 0.7500 0.2500; neighbours 4 As at 2.51 Å, 2 K at 3.18 Å
As ×8 at 0.0412 0.8248 0.5953; neighbours 3 Ga at 2.45–2.51 Å, 4 K at 3.24–3.48 Å
As ×8 at 0.0412 0.6358 0.3069; neighbours 3 Ga at 2.52–2.57 Å, 5 K at 3.33–3.58 Å
Volume 260.6 Å³ per formula unit, formation energy -130 kcal/mol

### K2GaAs2
Space group P2_1/c (No. 14), 40 atoms in the conventional cell
Cell: a = 8.859 Å, b = 14.307 Å, c = 11.013 Å, β = 118.06 °
K ×4 at 0.5052 0.6270 0.9665; neighbours 6 As at 3.25–3.77 Å, 4 Ga at 3.41–3.63 Å, 7 K at 3.72–4.88 Å
K ×4 at 0.9196 0.6319 0.5912; neighbours 5 As at 3.29–3.45 Å, 7 K at 3.72–4.88 Å, 3 Ga at 3.75–4.00 Å
K ×4 at 0.2924 0.8851 0.9746; neighbours 6 As at 3.40–3.66 Å, 3 Ga at 3.52–3.69 Å, 7 K at 3.90–4.83 Å
K ×4 at 0.0231 0.8790 0.5545; neighbours 5 As at 3.22–3.87 Å, 7 K at 3.62–4.80 Å, 2 Ga at 3.67–3.83 Å
Ga ×4 at 0.6521 0.7161 0.7511; neighbours 3 As at 2.38–2.41 Å, 6 K at 3.44–4.00 Å
Ga ×4 at 0.4976 0.9414 0.7599; neighbours 3 As at 2.37–2.40 Å, 6 K at 3.41–3.94 Å
As ×4 at 0.3936 0.7836 0.7259; neighbours 2 Ga at 2.38–2.40 Å, 5 K at 3.22–3.66 Å
As ×4 at 0.8809 0.8153 0.7776; neighbours 1 Ga at 2.38 Å, 1 As at 2.47 Å, 6 K at 3.37–3.87 Å
As ×4 at 0.7136 0.5519 0.7523; neighbours 2 Ga at 2.40 Å, 6 K at 3.29–3.77 Å
As ×4 at 0.7690 0.9736 0.7756; neighbours 1 Ga at 2.37 Å, 1 As at 2.47 Å, 5 K at 3.33–3.66 Å
Volume 154.0 Å³ per formula unit, formation energy -65 kcal/mol

### KGaAs2O7
Space group P-1 (No. 2), 22 atoms in the conventional cell
Cell: a = 6.254 Å, b = 6.355 Å, c = 8.131 Å, α = 96.22 °, β = 104.11 °, γ = 103.81 °
K ×1 at 0.0000 0.5000 0.5000; neighbours 10 O at 2.81–3.19 Å
K ×1 at 0.0000 0.5000 0.0000; neighbours 8 O at 2.73–3.32 Å
Ga ×2 at 0.3764 0.1935 0.7234; neighbours 6 O at 1.93–2.00 Å
As ×2 at 0.8277 0.0349 0.6913; neighbours 4 O at 1.65–1.76 Å
As ×2 at 0.4826 0.7463 0.8340; neighbours 4 O at 1.65–1.75 Å
O ×2 at 0.2326 0.1143 0.1470; neighbours 2 As at 1.75 Å, 1 K at 3.32 Å
O ×2 at 0.3109 0.8771 0.7216; neighbours 1 As at 1.67 Å, 1 Ga at 1.95 Å, 1 K at 2.81 Å
O ×2 at 0.5716 0.4965 0.2871; neighbours 1 As at 1.65 Å, 1 Ga at 1.93 Å, 1 K at 2.81 Å
O ×2 at 0.9076 0.8032 0.2178; neighbours 1 As at 1.66 Å, 1 Ga at 1.95 Å, 2 K at 2.73–3.19 Å
O ×2 at 0.3336 0.7903 0.3314; neighbours 1 As at 1.67 Å, 1 Ga at 1.95 Å, 2 K at 3.06–3.12 Å
O ×2 at 0.4458 0.7366 0.0283; neighbours 1 As at 1.66 Å, 1 Ga at 2.00 Å, 1 K at 2.77 Å
O ×2 at 0.2066 0.1523 0.4776; neighbours 1 As at 1.65 Å, 1 Ga at 1.98 Å, 1 K at 2.82 Å
Volume 149.8 Å³ per formula unit, formation energy -464 kcal/mol

### MnGaAsN
Space group P3m1 (No. 156), 4 atoms in the conventional cell
Cell: a = 3.525 Å, c = 6.337 Å
Mn ×1 at 0.6667 0.3333 0.0531; neighbours 3 N at 2.09 Å, 1 As at 2.64 Å
Ga ×1 at 0.3333 0.6667 0.4263; neighbours 1 N at 1.89 Å, 3 As at 2.43 Å
As ×1 at 0.6667 0.3333 0.6362; neighbours 3 Ga at 2.43 Å, 1 Mn at 2.64 Å
N ×1 at 0.3333 0.6667 0.1284; neighbours 1 Ga at 1.89 Å, 3 Mn at 2.09 Å
Volume 68.1 Å³ per formula unit, formation energy -9 kcal/mol

### Na2Ga2As3
Space group P2_1/c (No. 14), 56 atoms in the conventional cell
Cell: a = 13.091 Å, b = 6.689 Å, c = 14.346 Å, β = 90.27 °
Na ×4 at 0.3605 0.0497 0.4886; neighbours 6 As at 3.00–3.18 Å, 1 Ga at 3.30 Å, 5 Na at 3.68–4.14 Å
Na ×4 at 0.8464 0.4182 0.5223; neighbours 5 As at 2.98–3.18 Å, 1 Ga at 3.32 Å, 5 Na at 3.55–4.14 Å
Na ×4 at 0.5846 0.4526 0.6083; neighbours 5 As at 3.02–3.30 Å, 2 Ga at 3.08–3.24 Å, 4 Na at 3.66–3.86 Å
Na ×4 at 0.0665 0.0970 0.4146; neighbours 5 As at 2.84–3.25 Å, 2 Ga at 3.14–3.47 Å, 5 Na at 3.28–4.00 Å
Ga ×4 at 0.8182 0.7176 0.3393; neighbours 4 As at 2.43–2.60 Å, 1 Na at 3.32 Å
Ga ×4 at 0.4092 0.2108 0.2291; neighbours 4 As at 2.46–2.50 Å, 2 Na at 3.08–3.24 Å
Ga ×4 at 0.6865 0.2385 0.3303; neighbours 4 As at 2.44–2.55 Å, 1 Na at 3.30 Å
Ga ×4 at 0.9134 0.2362 0.2584; neighbours 4 As at 2.47–2.54 Å, 2 Na at 3.14–3.47 Å
As ×4 at 0.5304 0.0333 0.3314; neighbours 3 Ga at 2.46 Å, 3 Na at 3.00–3.28 Å
As ×4 at 0.6599 0.5504 0.4152; neighbours 3 Ga at 2.44–2.60 Å, 4 Na at 3.01–3.22 Å
As ×4 at 0.8405 0.0557 0.3978; neighbours 3 Ga at 2.43–2.55 Å, 4 Na at 2.98–3.18 Å
As ×4 at 0.7517 0.1622 0.6726; neighbours 1 As at 2.49 Å, 2 Ga at 2.51–2.54 Å, 4 Na at 3.02–3.20 Å
As ×4 at 0.9801 0.5280 0.3452; neighbours 3 Ga at 2.47 Å, 3 Na at 2.98–3.25 Å
As ×4 at 0.7511 0.7909 0.6783; neighbours 2 Ga at 2.47–2.49 Å, 1 As at 2.49 Å, 3 Na at 2.84–3.30 Å
Volume 157.0 Å³ per formula unit, formation energy -82 kcal/mol